Relaxed crystal structures (computed, from a machine-learned potential, ±1.2 kcal/mol per atom)

### NaInHBP2O9
Space group P2_1/c (No. 14), 60 atoms in the conventional cell
Cell: a = 5.126 Å, b = 16.867 Å, c = 8.944 Å, β = 121.86 °
Na ×4 at 0.5158 0.6676 0.1596
In ×4 at 0.0111 0.6600 0.6907
B ×4 at 0.1464 0.5235 0.2572
P ×4 at 0.2553 0.6684 0.4135
P ×4 at 0.7598 0.5903 0.9243
H ×4 at 0.1309 0.5093 0.6557
O ×4 at 0.9985 0.6582 0.4512
O ×4 at 0.3440 0.5869 0.3708
O ×4 at 0.9504 0.5300 0.6508
O ×4 at 0.6640 0.5193 0.7934
O ×4 at 0.8607 0.5566 0.1083
O ×4 at 0.1413 0.7198 0.2509
O ×4 at 0.5496 0.6995 0.5736
O ×4 at 0.0198 0.6347 0.9285
O ×4 at 0.4821 0.6395 0.8721
Volume 164.2 Å³ per formula unit, formation energy -827 kcal/mol

---

### NaInHBP2O9
Space group P2_1/c (No. 14), 60 atoms in the conventional cell
Cell: a = 5.150 Å, b = 16.717 Å, c = 8.926 Å, β = 121.16 °
Na ×4 at 0.9784 0.1612 0.8350
In ×4 at 0.4779 0.3396 0.7989
B ×4 at 0.6471 0.5242 0.7569
P ×4 at 0.7673 0.6688 0.9227
P ×4 at 0.2603 0.9125 0.9330
H ×4 at 0.7271 0.4706 0.9795
O ×4 at 0.5123 0.6589 0.9611
O ×4 at 0.5146 0.8670 0.9333
O ×4 at 0.6572 0.7197 0.7596
O ×4 at 0.6397 0.0580 0.8790
O ×4 at 0.5757 0.4674 0.8562
O ×4 at 0.1797 0.9874 0.8136
O ×4 at 0.8524 0.5857 0.8770
O ×4 at 0.9408 0.3005 0.9198
O ×4 at 0.9817 0.8641 0.8790
Volume 164.4 Å³ per formula unit, formation energy -828 kcal/mol

---

### RbInHBP2O9
Space group P-1 (No. 2), 30 atoms in the conventional cell
Cell: a = 5.299 Å, b = 8.344 Å, c = 8.400 Å, α = 87.97 °, β = 80.07 °, γ = 87.00 °
Rb ×2 at 0.2761 0.1727 0.3821
In ×2 at 0.2801 0.6894 0.2956
B ×2 at 0.1083 0.7713 0.9374
P ×2 at 0.1922 0.0800 0.8044
P ×2 at 0.2167 0.5640 0.6910
H ×2 at 0.4071 0.6240 0.9726
O ×2 at 0.0311 0.9025 0.2875
O ×2 at 0.0758 0.4223 0.6516
O ×2 at 0.0362 0.6564 0.8284
O ×2 at 0.2805 0.6921 0.0387
O ×2 at 0.1290 0.1691 0.9660
O ×2 at 0.2754 0.6817 0.5475
O ×2 at 0.2505 0.9004 0.8423
O ×2 at 0.5342 0.4851 0.2453
O ×2 at 0.4382 0.1385 0.7070
Volume 182.6 Å³ per formula unit, formation energy -837 kcal/mol

---

### KBH4
Space group Pnma (No. 62), 24 atoms in the conventional cell
Cell: a = 7.747 Å, b = 3.393 Å, c = 8.828 Å
K ×4 at 0.7474 0.7500 0.7601
B ×4 at 0.4690 0.7500 0.4603
H ×4 at 0.0631 0.2500 0.5582
H ×4 at 0.3477 0.7500 0.0260
H ×4 at 0.0083 0.7500 0.1808
H ×4 at 0.3059 0.7500 0.4484
Volume 58.0 Å³ per formula unit, formation energy -19 kcal/mol

---

### KB5H5
Space group P2_1/c (No. 14), 88 atoms in the conventional cell
Cell: a = 6.669 Å, b = 11.062 Å, c = 14.079 Å, β = 116.55 °
K ×4 at 0.8129 0.6315 0.5533
K ×4 at 0.3917 0.5379 0.1634
B ×4 at 0.9963 0.8218 0.8602
B ×4 at 0.3936 0.7166 0.8705
B ×4 at 0.1846 0.6311 0.7822
B ×4 at 0.3752 0.7315 0.9940
B ×4 at 0.2916 0.8568 0.8985
B ×4 at 0.2431 0.6033 0.9099
B ×4 at 0.1255 0.7804 0.7753
B ×4 at 0.0820 0.6981 0.9553
B ×4 at 0.9769 0.6679 0.8148
B ×4 at 0.1909 0.8397 0.9884
H ×4 at 0.8293 0.8809 0.8250
H ×4 at 0.5402 0.7144 0.0757
H ×4 at 0.5748 0.7159 0.8723
H ×4 at 0.1855 0.5644 0.7167
H ×4 at 0.0696 0.8348 0.6938
H ×4 at 0.9919 0.6508 0.0028
H ×4 at 0.2002 0.9078 0.0558
H ×4 at 0.2929 0.5035 0.9453
H ×4 at 0.3884 0.9477 0.8965
H ×4 at 0.7932 0.6263 0.7652
Volume 116.1 Å³ per formula unit, formation energy -78 kcal/mol

---

### KB3H3
Space group Fm-3m (No. 225), 56 atoms in the conventional cell
Cell: a = 8.689 Å
K ×8 at 0.7500 0.2500 0.7500
B ×24 at 0.5000 0.3598 0.0000
H ×24 at 0.5000 0.0000 0.2217
Volume 82.0 Å³ per formula unit, formation energy -52 kcal/mol

---

### KBH4
Space group F-43m (No. 216), 24 atoms in the conventional cell
Cell: a = 6.553 Å
K ×4 at 0.7500 0.7500 0.7500
B ×4 at 0.7500 0.2500 0.7500
H ×16 at 0.3576 0.8576 0.6424
Volume 70.4 Å³ per formula unit, formation energy -61 kcal/mol

---

### KB21H18
Space group C2 (No. 5), 160 atoms in the conventional cell
Cell: a = 12.226 Å, b = 6.940 Å, c = 16.665 Å, β = 94.27 °
K ×2 at 0.0000 0.0793 0.5000
K ×2 at 0.5000 0.3598 0.0000
B ×4 at 0.8506 0.6969 0.2346
B ×4 at 0.7462 0.5313 0.2649
B ×4 at 0.8831 0.4423 0.2494
B ×4 at 0.7630 0.2978 0.2082
B ×4 at 0.9321 0.5718 0.1587
B ×4 at 0.7069 0.7133 0.1843
B ×4 at 0.8121 0.3578 0.3406
B ×4 at 0.9847 0.6257 0.2903
B ×4 at 0.7615 0.7746 0.3158
B ×4 at 0.8250 0.7368 0.1287
B ×4 at 0.6602 0.4711 0.1768
B ×4 at 0.8792 0.3331 0.1517
B ×4 at 0.9049 0.8225 0.3224
B ×4 at 0.7378 0.5611 0.3711
B ×4 at 0.9544 0.4174 0.3467
B ×4 at 0.7417 0.3519 0.1068
B ×4 at 0.8416 0.5123 0.0774
B ×4 at 0.7092 0.5955 0.0924
B ×4 at 0.8665 0.4933 0.4218
B ×4 at 0.9676 0.6516 0.3920
B ×4 at 0.8363 0.7381 0.4072
H ×4 at 0.7408 0.1435 0.2309
H ×4 at 0.5242 0.1049 0.1473
H ×4 at 0.6460 0.8423 0.1909
H ×4 at 0.7807 0.2005 0.3518
H ×4 at 0.5721 0.1488 0.2674
H ×4 at 0.6966 0.8993 0.3101
H ×4 at 0.8438 0.8895 0.1006
H ×4 at 0.5658 0.4368 0.1809
H ×4 at 0.9377 0.2023 0.1388
H ×4 at 0.9383 0.9825 0.3178
H ×4 at 0.6530 0.5368 0.3997
H ×4 at 0.5223 0.7964 0.3586
H ×4 at 0.7040 0.2267 0.0651
H ×4 at 0.8787 0.5050 0.0136
H ×4 at 0.6476 0.6545 0.0395
H ×4 at 0.8695 0.4182 0.4861
H ×4 at 0.5474 0.1944 0.4327
H ×4 at 0.8165 0.8436 0.4605
Volume 352.5 Å³ per formula unit, formation energy -155 kcal/mol